# Crystal structures (computed, machine-learned potential, ±5 kJ/mol per atom)

### NbWB2
Space group Amm2 (No. 38), 8 atoms in the conventional cell
Cell: a = 3.116 Å, b = 3.224 Å, c = 8.553 Å
Nb ×2 at 0.5000 0.5000 0.3535
B ×2 at 0.5000 0.5000 0.0615
B ×2 at 0.0000 0.0000 0.4409
W ×2 at 0.0000 0.0000 0.1442
Volume 43.0 Å³ per formula unit, formation energy −241 kJ/mol

### NbWB
Space group P3m1 (No. 156), 3 atoms in the conventional cell
Cell: a = 3.101 Å, c = 4.907 Å
Nb ×1 at 0.3333 0.6667 0.3170
B ×1 at 0.0000 0.0000 0.5907
W ×1 at 0.6667 0.3333 0.8423
Volume 40.9 Å³ per formula unit, formation energy −74 kJ/mol

### ZrNbB4
Space group P6/mmm (No. 191), 6 atoms in the conventional cell
Cell: a = 3.127 Å, c = 6.817 Å
Zr ×1 at 0.0000 0.0000 0.5000
Nb ×1 at 0.0000 0.0000 0.0000
B ×4 at 0.3333 0.6667 0.7572
Volume 57.7 Å³ per formula unit, formation energy −536 kJ/mol
Same arrangement of atoms: NbVB4, TiVB4, ZrTiB4, TiNbB4

### ZrNbB2
Space group Amm2 (No. 38), 8 atoms in the conventional cell
Cell: a = 3.184 Å, b = 3.398 Å, c = 9.090 Å
Zr ×2 at 0.0000 0.0000 0.1485
Nb ×2 at 0.5000 0.5000 0.3606
B ×2 at 0.5000 0.5000 0.0498
B ×2 at 0.0000 0.0000 0.4412
Volume 49.2 Å³ per formula unit, formation energy −307 kJ/mol

### Nd2B5
Space group C2/c (No. 15), 56 atoms in the conventional cell
Cell: a = 15.032 Å, b = 7.210 Å, c = 7.244 Å, β = 109.07 °
Nd ×8 at 0.8822 0.5704 0.9019
Nd ×8 at 0.8830 0.0618 0.7783
B ×8 at 0.7498 0.0770 0.9605
B ×8 at 0.8403 0.2492 0.0606
B ×8 at 0.7494 0.1593 0.4087
B ×8 at 0.5419 0.2551 0.8538
B ×8 at 0.7488 0.2105 0.1718
Volume 92.7 Å³ per formula unit, formation energy −397 kJ/mol

### NdB4
Space group C2/m (No. 12), 10 atoms in the conventional cell
Cell: a = 6.967 Å, b = 4.373 Å, c = 5.367 Å, β = 128.01 °
Nd ×2 at 0.0000 0.0000 0.5000
B ×4 at 0.0000 0.1842 0.0000
B ×4 at 0.5021 0.0000 0.1620
Volume 64.4 Å³ per formula unit, formation energy −89 kJ/mol

### Nd3Ni13B2
Space group P6/mmm (No. 191), 18 atoms in the conventional cell
Cell: a = 4.993 Å, c = 10.908 Å
Nd ×2 at 0.0000 0.0000 0.6710
Nd ×1 at 0.0000 0.0000 0.0000
Ni ×6 at 0.5000 0.5000 0.8673
Ni ×3 at 0.0000 0.5000 0.5000
Ni ×4 at 0.6667 0.3333 0.3184
B ×2 at 0.3333 0.6667 0.0000
Volume 235.5 Å³ per formula unit, formation energy −662 kJ/mol
Same arrangement of atoms: La3Ni13B2, Pr3Ni13B2, Ce3Ni13B2

### NdNi12B6
Space group Cmc2_1 (No. 36), 76 atoms in the conventional cell
Cell: a = 9.527 Å, b = 7.359 Å, c = 10.987 Å
Nd ×4 at 0.5000 0.8329 0.4989
Ni ×4 at 0.5000 0.5666 0.9170
Ni ×4 at 0.5000 0.7784 0.0990
Ni ×8 at 0.3683 0.6737 0.7348
Ni ×8 at 0.1325 0.5126 0.7546
Ni ×8 at 0.6924 0.4648 0.5677
Ni ×8 at 0.3174 0.8129 0.9372
Ni ×8 at 0.6320 0.3422 0.7756
B ×4 at 0.5000 0.8360 0.8367
B ×4 at 0.5000 0.4876 0.6579
B ×8 at 0.2842 0.5409 0.8854
B ×8 at 0.2068 0.6933 0.6215
Volume 192.6 Å³ per formula unit, formation energy −687 kJ/mol


# Crystal structures (±0.05 eV per atom)

### Nd2NiB10
Space group Pbam (No. 55), 26 atoms in the conventional cell
Cell: a = 5.602 Å, b = 11.136 Å, c = 4.167 Å
Nd ×4; neighbours 20 B at 2.87–3.00 Å, 2 Ni at 3.12 Å, 6 Nd at 3.71–4.65 Å
Ni ×2; neighbours 8 B at 2.10–2.14 Å, 4 Nd at 3.12 Å
B ×4; neighbours 4 B at 1.68–1.78 Å, 1 Ni at 2.14 Å, 4 Nd at 2.90–2.93 Å
B ×4; neighbours 5 B at 1.66–1.76 Å, 4 Nd at 2.91–2.92 Å
B ×8; neighbours 4 B at 1.67–1.78 Å, 1 Ni at 2.10 Å, 4 Nd at 2.87–3.00 Å
B ×4; neighbours 4 B at 1.66–1.77 Å, 1 Ni at 2.10 Å, 4 Nd at 2.89–2.98 Å
Volume 130.0 Å³ per formula unit, formation energy -7.59 eV per formula unit

### NdB3O6
Space group C2/c (No. 15), 40 atoms in the conventional cell
Cell: a = 9.746 Å, b = 8.035 Å, c = 6.339 Å, β = 126.44 °
Nd ×4; neighbours 10 O at 2.36–2.74 Å
B ×4; neighbours 4 O at 1.44–1.48 Å
B ×8; neighbours 3 O at 1.33–1.41 Å
O ×8; neighbours 1 B at 1.33 Å, 2 Nd at 2.36–2.51 Å
O ×8; neighbours 2 B at 1.41–1.48 Å, 2 Nd at 2.55–2.74 Å
O ×8; neighbours 2 B at 1.38–1.44 Å, 1 Nd at 2.53 Å
Volume 99.8 Å³ per formula unit, formation energy -30.79 eV per formula unit

### NdBO3
Space group P-1 (No. 2), 20 atoms in the conventional cell
Cell: a = 6.251 Å, b = 6.533 Å, c = 6.534 Å, α = 93.89 °, β = 108.20 °, γ = 108.38 °
Nd ×2; neighbours 8 O at 2.33–2.60 Å
Nd ×2; neighbours 9 O at 2.31–2.93 Å
B ×2; neighbours 3 O at 1.35–1.40 Å
B ×2; neighbours 3 O at 1.36–1.40 Å
O ×2; neighbours 1 B at 1.35 Å, 3 Nd at 2.33–2.93 Å
O ×2; neighbours 1 B at 1.38 Å, 3 Nd at 2.39–2.59 Å
O ×2; neighbours 1 B at 1.38 Å, 3 Nd at 2.40–2.53 Å
O ×2; neighbours 1 B at 1.36 Å, 2 Nd at 2.31–2.42 Å
O ×2; neighbours 1 B at 1.40 Å, 3 Nd at 2.39–2.48 Å
O ×2; neighbours 1 B at 1.40 Å, 3 Nd at 2.40–2.60 Å
Volume 59.1 Å³ per formula unit, formation energy -16.97 eV per formula unit

### NdBSiO5
Space group P3_1 (No. 144), 24 atoms in the conventional cell
Cell: a = 6.777 Å, c = 6.604 Å
Nd ×3; neighbours 9 O at 2.35–2.72 Å
Si ×3; neighbours 4 O at 1.59–1.66 Å
B ×3; neighbours 4 O at 1.44–1.50 Å
O ×3; neighbours 1 B at 1.49 Å, 1 Si at 1.65 Å, 2 Nd at 2.52–2.72 Å
O ×3; neighbours 1 B at 1.50 Å, 1 Si at 1.66 Å, 2 Nd at 2.61–2.66 Å
O ×3; neighbours 1 Si at 1.60 Å, 2 Nd at 2.35–2.50 Å
O ×3; neighbours 1 Si at 1.59 Å, 2 Nd at 2.35–2.50 Å
O ×3; neighbours 2 B at 1.44 Å, 1 Nd at 2.49 Å
Volume 87.6 Å³ per formula unit, formation energy -26.82 eV per formula unit